Relaxed crystal structures (computed, ±0.05 eV per atom)

### Cs3Bi2Cl9
Space group Pnma (No. 62), 56 atoms in the conventional cell
Cell: a = 18.326 Å, b = 7.518 Å, c = 13.032 Å
Cs ×4; neighbours 12 Cl at 3.57–3.87 Å
Cs ×4; neighbours 12 Cl at 3.68–3.85 Å
Cs ×4; neighbours 12 Cl at 3.60–3.79 Å
Bi ×4; neighbours 6 Cl at 2.54–2.85 Å
Bi ×4; neighbours 6 Cl at 2.58–2.82 Å
Cl ×4; neighbours 2 Bi at 2.82–2.85 Å, 4 Cs at 3.68–3.87 Å
Cl ×4; neighbours 1 Bi at 2.58 Å, 4 Cs at 3.57–3.79 Å
Cl ×4; neighbours 1 Bi at 2.54 Å, 4 Cs at 3.72–3.85 Å
Cl ×8; neighbours 1 Bi at 2.56 Å, 4 Cs at 3.68–3.79 Å
Cl ×8; neighbours 1 Bi at 2.58 Å, 4 Cs at 3.60–3.77 Å
Cl ×8; neighbours 2 Bi at 2.81–2.83 Å, 4 Cs at 3.71–3.83 Å
Volume 448.8 Å³ per formula unit, formation energy -23.12 eV per formula unit

### NbTc2Fe
Space group F-43m (No. 216), 16 atoms in the conventional cell
Cell: a = 6.149 Å
Nb ×4; neighbours 4 Fe at 2.66 Å, 10 Tc at 2.66–3.07 Å
Fe ×4; neighbours 10 Tc at 2.66–3.07 Å, 4 Nb at 2.66 Å
Tc ×4; neighbours 4 Nb at 2.66 Å, 4 Tc at 2.66 Å, 6 Fe at 3.07 Å
Tc ×4; neighbours 4 Tc at 2.66 Å, 4 Fe at 2.66 Å, 6 Nb at 3.07 Å
Volume 58.1 Å³ per formula unit, formation energy -0.01 eV per formula unit

### K3BS3
Space group P2_1/c (No. 14), 28 atoms in the conventional cell
Cell: a = 10.024 Å, b = 6.167 Å, c = 12.516 Å, β = 113.25 °
K ×4; neighbours 7 S at 3.14–3.56 Å
K ×4; neighbours 7 S at 3.14–3.84 Å
K ×4; neighbours 7 S at 3.14–3.69 Å
B ×4; neighbours 3 S at 1.83–1.84 Å
S ×4; neighbours 1 B at 1.83 Å, 7 K at 3.14–3.52 Å
S ×4; neighbours 1 B at 1.83 Å, 7 K at 3.14–3.84 Å
S ×4; neighbours 1 B at 1.84 Å, 7 K at 3.14–3.56 Å
Volume 177.7 Å³ per formula unit, formation energy -8.61 eV per formula unit

### SbIF5
Space group P2_1/c (No. 14), 112 atoms in the conventional cell
Cell: a = 8.456 Å, b = 14.983 Å, c = 16.784 Å, β = 98.65 °
Sb ×4; neighbours 4 F at 1.92–2.25 Å
Sb ×4; neighbours 6 F at 1.86–1.90 Å
Sb ×4; neighbours 6 F at 1.86–1.95 Å
Sb ×4; neighbours 6 F at 1.86–1.96 Å
I ×4; neighbours 2 I at 2.59–3.26 Å
I ×4; neighbours 2 I at 2.59–3.26 Å
I ×4; neighbours 2 I at 2.59–3.28 Å
I ×4; neighbours 2 I at 2.59–3.28 Å
F ×4; neighbours 1 Sb at 1.92 Å
F ×4; neighbours 1 Sb at 1.88 Å
F ×4; neighbours 1 Sb at 1.87 Å
F ×4; neighbours 1 Sb at 1.88 Å
F ×4; neighbours 1 Sb at 1.90 Å
F ×4; neighbours 1 Sb at 1.92 Å
F ×4; neighbours 2 Sb at 1.96–2.24 Å
F ×4; neighbours 2 Sb at 1.95–2.25 Å
F ×4; neighbours 1 Sb at 1.89 Å
F ×4; neighbours 1 Sb at 1.86 Å
F ×4; neighbours 1 Sb at 1.87 Å
F ×4; neighbours 1 Sb at 1.86 Å
F ×4; neighbours 1 Sb at 1.87 Å
F ×4; neighbours 1 Sb at 1.87 Å
F ×4; neighbours 1 Sb at 1.87 Å
F ×4; neighbours 1 Sb at 1.87 Å
F ×4; neighbours 1 Sb at 1.88 Å
F ×4; neighbours 1 Sb at 1.87 Å
F ×4; neighbours 1 Sb at 1.86 Å
F ×4; neighbours 1 Sb at 1.86 Å
Volume 131.4 Å³ per formula unit, formation energy -14.31 eV per formula unit

### TbDyIr2
Space group Fm-3m (No. 225), 16 atoms in the conventional cell
Cell: a = 6.801 Å
Tb ×4; neighbours 8 Ir at 2.94 Å, 6 Dy at 3.40 Å, 12 Tb at 4.81 Å
Dy ×4; neighbours 8 Ir at 2.94 Å, 6 Tb at 3.40 Å
Ir ×8; neighbours 4 Dy at 2.94 Å, 4 Tb at 2.94 Å, 6 Ir at 3.40 Å
Volume 78.6 Å³ per formula unit, formation energy -3.05 eV per formula unit

### Mg2Y
Space group I4/mmm (No. 139), 6 atoms in the conventional cell
Cell: a = 3.475 Å, c = 12.813 Å
Y ×2; neighbours 8 Mg at 3.34 Å, 4 Y at 3.48 Å
Mg ×4; neighbours 8 Mg at 3.10–3.48 Å, 4 Y at 3.34 Å
Volume 77.4 Å³ per formula unit, formation energy -0.20 eV per formula unit

### Ce3Pd20Si6
Space group Fm-3m (No. 225), 116 atoms in the conventional cell
Cell: a = 12.359 Å
Ce ×8; neighbours 16 Pd at 2.72–3.36 Å
Ce ×4; neighbours 8 Pd at 2.63 Å, 6 Si at 3.13 Å
Si ×24; neighbours 8 Pd at 2.33–2.69 Å, 1 Ce at 3.13 Å
Pd ×48; neighbours 2 Si at 2.33 Å, 9 Pd at 2.65–3.05 Å, 2 Ce at 3.36 Å
Pd ×32; neighbours 2 Ce at 2.63–2.72 Å, 3 Si at 2.69 Å, 9 Pd at 3.00–3.04 Å
Volume 471.9 Å³ per formula unit, formation energy -17.93 eV per formula unit

### MgZn2Mn2O6
Space group P-1 (No. 2), 11 atoms in the conventional cell
Cell: a = 5.020 Å, b = 5.044 Å, c = 5.626 Å, α = 70.07 °, β = 64.89 °, γ = 63.85 °
Mg ×1; neighbours 6 O at 1.98–2.14 Å
Mn ×2; neighbours 6 O at 1.90–2.57 Å
Zn ×2; neighbours 5 O at 2.00–2.28 Å
O ×2; neighbours 2 Mn at 1.93–2.00 Å, 1 Mg at 2.14 Å, 2 Zn at 2.16–2.28 Å
O ×2; neighbours 2 Mn at 1.97–2.12 Å, 1 Mg at 1.98 Å, 1 Zn at 2.00 Å
O ×2; neighbours 2 Mn at 1.90–2.57 Å, 2 Zn at 2.01–2.07 Å, 1 Mg at 2.04 Å
Volume 113.7 Å³ per formula unit, formation energy -22.33 eV per formula unit

* * *

Relaxed crystal structures (±5 kJ/mol per atom)

### ZrSn
Space group C2/m (No. 12), 4 atoms in the conventional cell
Cell: a = 5.018 Å, b = 4.165 Å, c = 4.203 Å, β = 90.35 °
Zr ×2; neighbours 8 Sn at 2.96–3.28 Å, 8 Zr at 3.26–4.20 Å
Sn ×2; neighbours 8 Zr at 2.96–3.28 Å, 4 Sn at 3.26 Å
Volume 43.9 Å³ per formula unit, formation energy -104 kJ/mol

### Li2MnP2O8
Space group C2/c (No. 15), 52 atoms in the conventional cell
Cell: a = 9.228 Å, b = 7.877 Å, c = 8.944 Å, β = 118.26 °
Li ×8; neighbours 4 O at 1.87–2.16 Å
Mn ×4; neighbours 6 O at 1.84–1.91 Å
P ×8; neighbours 4 O at 1.49–1.56 Å
O ×8; neighbours 1 P at 1.54 Å, 1 Mn at 1.89 Å, 1 Li at 1.97 Å
O ×8; neighbours 1 P at 1.56 Å, 1 Mn at 1.91 Å, 1 Li at 2.16 Å
O ×8; neighbours 1 P at 1.55 Å, 1 Mn at 1.84 Å
O ×8; neighbours 1 P at 1.49 Å, 2 Li at 1.87–1.97 Å
Volume 143.2 Å³ per formula unit, formation energy -3004 kJ/mol

### CaH3B6O12
Space group P1 (No. 1), 88 atoms in the conventional cell
Cell: a = 6.444 Å, b = 11.174 Å, c = 14.041 Å, α = 89.93 °, β = 89.99 °, γ = 88.07 °
Ca: neighbours 8 O at 2.40–2.79 Å
B: neighbours 3 to 4 O at 1.33–1.51 Å
H: neighbours 0 to 1 O at 1.00 Å
O: neighbours 1 to 2 B at 1.33–1.51 Å, 0 to 1 Ca at 2.40–2.79 Å, 0 to 1 H at 1.00 Å
Volume 252.6 Å³ per formula unit, formation energy -4419 kJ/mol

### BeO
Space group P4_2/mnm (No. 136), 8 atoms in the conventional cell
Cell: a = 4.592 Å, c = 2.677 Å
Be ×4; neighbours 4 O at 1.61–1.66 Å
O ×4; neighbours 4 Be at 1.61–1.66 Å
Volume 14.1 Å³ per formula unit, formation energy -607 kJ/mol
Same arrangement of atoms: ZnO, BN

### Cu2FeSnSe4
Space group I-42m (No. 121), 16 atoms in the conventional cell
Cell: a = 5.705 Å, c = 11.220 Å
Fe ×2; neighbours 4 Se at 2.46 Å
Cu ×4; neighbours 4 Se at 2.41 Å
Sn ×2; neighbours 4 Se at 2.55 Å
Se ×8; neighbours 2 Cu at 2.41 Å, 1 Fe at 2.46 Å, 1 Sn at 2.55 Å
Volume 182.6 Å³ per formula unit, formation energy -313 kJ/mol
Same arrangement of atoms: Cu2HgSnSe4, CoCu2GeS4, In4GeSb2Te, MnCu2GeTe4

### In2ZrBr6
Space group P4/mnc (No. 128), 18 atoms in the conventional cell
Cell: a = 7.189 Å, c = 10.824 Å
Zr ×2; neighbours 6 Br at 2.61–2.63 Å
In ×4; neighbours 8 Br at 3.36–3.60 Å
Br ×8; neighbours 1 Zr at 2.61 Å, 2 In at 3.36 Å
Br ×4; neighbours 1 Zr at 2.63 Å, 4 In at 3.60 Å
Volume 279.7 Å³ per formula unit, formation energy -1074 kJ/mol